Crystal structures (computed, ±0.03 eV per atom)

### NiWO4
Space group P2/c (No. 13), 12 atoms in the conventional cell
Cell: a = 4.582 Å, b = 5.652 Å, c = 4.891 Å, β = 90.20 °
Ni ×2 at 0.0000 0.3399 0.7500
W ×2 at 0.5000 0.1805 0.2500
O ×4 at 0.7581 0.3785 0.0966
O ×4 at 0.7207 0.8922 0.0689
Volume 63.3 Å³ per formula unit, formation energy −11.76 eV per formula unit

---

### Ni2YO4
Space group I4_1/a (No. 88), 28 atoms in the conventional cell, origin choice 2
Cell: a = 5.538 Å, c = 9.504 Å
Y ×4 at 0.0000 0.7500 0.3750
Ni ×8 at 0.7500 0.7500 0.7500
O ×16 at 0.1447 0.4598 0.8242
Volume 72.9 Å³ per formula unit, formation energy −15.02 eV per formula unit
Same arrangement of atoms: YCr2O4, CaCo2O4, Pd2GdO4, CdCu2O4

---

### NiYO3
Space group Cmc2_1 (No. 36), 60 atoms in the conventional cell
Cell: a = 10.581 Å, b = 6.093 Å, c = 11.235 Å
Y ×8 at 0.8333 0.0029 0.2359
Y ×4 at 0.0000 0.4941 0.7744
Ni ×8 at 0.6654 0.1727 0.5007
Ni ×4 at 0.0000 0.8673 0.0034
O ×8 at 0.8365 0.9942 0.0178
O ×4 at 0.5000 0.9366 0.9797
O ×8 at 0.8200 0.3198 0.8380
O ×4 at 0.0000 0.1484 0.3415
O ×8 at 0.8448 0.3478 0.1636
O ×4 at 0.0000 0.1844 0.6638
Volume 60.4 Å³ per formula unit, formation energy −12.12 eV per formula unit

Crystal structure (±3 kJ/mol per atom)

### Ni2Y2O7
Space group Fd-3m (No. 227), 88 atoms in the conventional cell, origin choice 2
Cell: a = 9.796 Å
Y ×16 at 0.5000 0.0000 0.0000
Ni ×16 at 0.5000 0.0000 0.5000
O ×8 at 0.3750 0.8750 0.8750
O ×48 at 0.8750 0.8750 0.6704
Volume 117.5 Å³ per formula unit, formation energy -2425 kJ/mol
Same arrangement of atoms: Y2V2O7, Bi2Zr2O7, Sm2Ge2O7, Dy2Ti2O7